# Crystal structures (calculated, ±0.03 eV per atom)

### BaSrInWO6
Space group P1 (No. 1), 10 atoms in the conventional cell
Cell: a = 5.757 Å, b = 5.759 Å, c = 5.761 Å, α = 90.33 °, β = 119.79 °, γ = 119.79 °
Ba ×1 at 0.4997 0.2498 0.7499; neighbours 12 O at 2.71–3.07 Å
Sr ×1 at 0.4983 0.7487 0.2495; neighbours 12 O at 2.60–3.17 Å
In ×1 at 0.9997 0.9999 0.9998; neighbours 6 O at 2.13–2.15 Å
W ×1 at 1.0000 0.5000 0.5000; neighbours 6 O at 1.91–2.01 Å
O ×1 at 0.9982 0.7314 0.7362; neighbours 1 W at 1.91 Å, 1 In at 2.15 Å, 2 Ba at 2.87–2.91 Å, 2 Sr at 2.88–2.90 Å
O ×1 at 0.0049 0.2708 0.2647; neighbours 1 W at 1.91 Å, 1 In at 2.15 Å, 2 Sr at 2.85–2.93 Å, 2 Ba at 2.89 Å
O ×1 at 0.5154 0.3039 0.2277; neighbours 1 W at 2.00 Å, 1 In at 2.13 Å, 2 Sr at 2.62–3.16 Å, 2 Ba at 2.72–3.07 Å
O ×1 at 0.4850 0.7146 0.7918; neighbours 1 W at 2.01 Å, 1 In at 2.13 Å, 2 Sr at 2.60–3.17 Å, 2 Ba at 2.73–3.06 Å
O ×1 at 0.0760 0.7736 0.2886; neighbours 1 W at 2.01 Å, 1 In at 2.13 Å, 2 Sr at 2.62–3.15 Å, 2 Ba at 2.71–3.07 Å
O ×1 at 0.9227 0.2071 0.6918; neighbours 1 W at 2.01 Å, 1 In at 2.13 Å, 2 Sr at 2.60–3.17 Å, 2 Ba at 2.74–3.05 Å
Volume 135.5 Å³ per formula unit, formation energy -26.20 eV per formula unit

### BaSrInWO6
Space group P-1 (No. 2), 20 atoms in the conventional cell
Cell: a = 5.753 Å, b = 5.760 Å, c = 8.175 Å, α = 89.88 °, β = 89.63 °, γ = 89.42 °
Ba ×2 at 0.5009 0.5017 0.7513; neighbours 12 O at 2.70–3.28 Å
Sr ×2 at 0.0053 0.0048 0.7526; neighbours 12 O at 2.58–3.16 Å
In ×1 at 0.5000 0.0000 0.0000; neighbours 6 O at 2.10–2.17 Å
In ×1 at 0.0000 0.5000 0.5000; neighbours 6 O at 2.11–2.19 Å
W ×1 at 0.0000 0.5000 0.0000; neighbours 6 O at 1.91–2.00 Å
W ×1 at 0.5000 0.0000 0.5000; neighbours 6 O at 1.91–2.01 Å
O ×2 at 0.2368 0.2690 0.0297; neighbours 1 W at 1.91 Å, 1 In at 2.17 Å, 2 Ba at 2.70–3.04 Å, 2 Sr at 2.76–3.05 Å
O ×2 at 0.7156 0.2504 0.4980; neighbours 1 W at 1.91 Å, 1 In at 2.19 Å, 2 Ba at 2.78–2.80 Å, 2 Sr at 2.98–3.02 Å
O ×2 at 0.7682 0.2448 0.0028; neighbours 1 W at 2.00 Å, 1 In at 2.10 Å, 2 Sr at 2.78–2.81 Å, 2 Ba at 2.91–2.96 Å
O ×2 at 0.2326 0.2191 0.4617; neighbours 1 W at 2.01 Å, 1 In at 2.11 Å, 2 Sr at 2.58–2.98 Å, 2 Ba at 2.82–3.28 Å
O ×2 at 0.0217 0.4567 0.7573; neighbours 1 W at 2.00 Å, 1 In at 2.12 Å, 2 Sr at 2.61–3.16 Å, 2 Ba at 2.77–3.01 Å
O ×2 at 0.4577 0.0324 0.7424; neighbours 1 W at 2.00 Å, 1 In at 2.13 Å, 2 Sr at 2.61–3.15 Å, 2 Ba at 2.72–3.07 Å
Volume 135.4 Å³ per formula unit, formation energy -26.21 eV per formula unit